Relaxed crystal structure (calculated, from a machine-learned potential, ±0.03 eV/atom)

Ce3MoO7
Space group P2_12_12_1 (No. 19), 44 atoms in the conventional cell
Cell: a = 7.456 Å, b = 7.610 Å, c = 10.890 Å
Ce ×4 at 0.6993 0.7539 0.5333; neighbours 8 O at 2.31–3.05 Å
Ce ×4 at 0.1888 0.7512 0.0221; neighbours 7 O at 2.28–2.55 Å
Ce ×4 at 0.4736 0.4916 0.2452; neighbours 8 O at 2.38–3.33 Å
Mo ×4 at 0.4973 0.9979 0.7494; neighbours 6 O at 1.89–2.09 Å
O ×4 at 0.8600 0.5494 0.3928; neighbours 1 Mo at 1.89 Å, 4 Ce at 2.48–3.33 Å
O ×4 at 0.6967 0.4641 0.6299; neighbours 1 Mo at 1.97 Å, 3 Ce at 2.44–2.78 Å
O ×4 at 0.3175 0.5385 0.6246; neighbours 1 Mo at 1.97 Å, 3 Ce at 2.47–2.55 Å
O ×4 at 0.7890 0.9616 0.1285; neighbours 1 Mo at 2.09 Å, 3 Ce at 2.40–2.42 Å
O ×4 at 0.4236 0.2470 0.7436; neighbours 2 Mo at 1.97–2.00 Å, 2 Ce at 2.55–2.60 Å
O ×4 at 0.4862 0.7382 0.3802; neighbours 4 Ce at 2.31–2.39 Å
O ×4 at 0.9603 0.7472 0.8810; neighbours 4 Ce at 2.28–2.42 Å
Volume 154.5 Å³ per formula unit, formation energy -3.311 eV/atom


Relaxed crystal structures (±0.05 eV/atom)

### Sm2CoIn8
Space group P4/mmm (No. 123), 11 atoms in the conventional cell
Cell: a = 4.557 Å, c = 12.018 Å
Sm ×2 at 0.0000 0.0000 0.6931; neighbours 12 In at 3.21–3.25 Å, 1 Co at 3.69 Å, 5 Sm at 4.56–4.64 Å
In ×4 at 0.5000 0.0000 0.8810; neighbours 2 Co at 2.69 Å, 7 In at 2.86–3.22 Å, 2 Sm at 3.21 Å
In ×2 at 0.5000 0.0000 0.5000; neighbours 8 In at 3.22–3.25 Å, 4 Sm at 3.25 Å
In ×2 at 0.5000 0.5000 0.6929; neighbours 8 In at 3.21–3.25 Å, 4 Sm at 3.22 Å
Co ×1 at 0.0000 0.0000 0.0000; neighbours 8 In at 2.69 Å, 2 Sm at 3.69 Å
Volume 249.6 Å³ per formula unit, formation energy -0.462 eV/atom

### Sr2Ca2Mn3TiO10
Space group P1 (No. 1), 144 atoms in the conventional cell
Cell: a = 10.879 Å, b = 11.052 Å, c = 17.283 Å, α = 108.65 °, β = 108.18 °, γ = 90.12 °
Sr: neighbours 9 O at 2.31–3.22 Å
Ca: neighbours 8 to 9 O at 2.21–3.14 Å
Ti: neighbours 6 O at 1.84–2.13 Å
Mn: neighbours 4 to 6 O at 1.82–2.28 Å
O: neighbours 0 to 2 Mn at 1.82–2.28 Å, 0 to 4 Ca at 2.21–3.14 Å, 0 to 4 Sr at 2.31–3.22 Å, 0 to 2 Ti at 1.84–2.13 Å
Volume 232.3 Å³ per formula unit, formation energy -2.809 eV/atom

### Mn2FeO4
Space group C2/c (No. 15), 28 atoms in the conventional cell
Cell: a = 8.324 Å, b = 8.354 Å, c = 5.991 Å, β = 133.16 °
Mn ×4 at 0.0000 0.0000 0.0000; neighbours 6 O at 2.10–2.15 Å
Mn ×4 at 0.7500 0.7500 0.5000; neighbours 6 O at 1.94–2.23 Å
Fe ×4 at 0.0000 0.6152 0.2500; neighbours 4 O at 1.90 Å
O ×8 at 0.0203 0.7471 0.0101; neighbours 1 Fe at 1.91 Å, 3 Mn at 1.95–2.23 Å
O ×8 at 0.7523 0.9821 0.5083; neighbours 1 Fe at 1.90 Å, 3 Mn at 1.94–2.15 Å
Volume 76.0 Å³ per formula unit, formation energy -1.930 eV/atom

### Ba2Ni5Ge4
Space group C2/m (No. 12), 22 atoms in the conventional cell
Cell: a = 12.443 Å, b = 4.018 Å, c = 9.501 Å, β = 118.60 °
Ba ×4 at 0.6784 0.5000 0.6438; neighbours 8 Ge at 3.34–4.12 Å, 8 Ni at 3.41–3.81 Å, 5 Ba at 3.95–4.40 Å
Ni ×4 at 0.0341 0.0000 0.1971; neighbours 4 Ge at 2.28–2.35 Å, 4 Ni at 2.64–2.95 Å, 4 Ba at 3.62–3.73 Å
Ni ×4 at 0.8365 0.5000 0.0767; neighbours 4 Ge at 2.31–2.43 Å, 5 Ni at 2.47–2.95 Å, 3 Ba at 3.41–3.61 Å
Ni ×2 at 0.0000 0.5000 0.0000; neighbours 6 Ni at 2.47–2.64 Å, 6 Ge at 2.57–2.78 Å, 2 Ba at 3.81 Å
Ge ×4 at 0.8568 0.0000 0.9468; neighbours 7 Ni at 2.31–2.57 Å, 3 Ba at 3.34–4.12 Å
Ge ×4 at 0.9678 0.5000 0.6897; neighbours 4 Ni at 2.28–2.78 Å, 5 Ba at 3.41–3.49 Å
Volume 208.5 Å³ per formula unit, formation energy -0.498 eV/atom

### Pb5Al3F19
Space group I4cm (No. 108), 108 atoms in the conventional cell
Cell: a = 14.033 Å, c = 7.400 Å
Al ×8 at 0.3392 0.8392 0.0210; neighbours 6 F at 1.77–1.82 Å
Al ×4 at 0.0000 0.0000 0.8120; neighbours 6 F at 1.78–1.88 Å
Pb ×16 at 0.7762 0.0746 0.4824; neighbours 7 F at 2.32–2.95 Å
Pb ×4 at 0.5000 0.0000 0.8660; neighbours 10 F at 2.41–2.87 Å
F ×16 at 0.2493 0.8873 0.1730; neighbours 1 Al at 1.82 Å, 1 Pb at 2.38 Å
F ×16 at 0.4333 0.8070 0.8623; neighbours 1 Al at 1.82 Å, 2 Pb at 2.47–2.87 Å
F ×8 at 0.4223 0.9223 0.1160; neighbours 1 Al at 1.79 Å, 2 Pb at 2.41 Å
F ×8 at 0.2556 0.7556 0.9389; neighbours 1 Al at 1.77 Å, 2 Pb at 2.58 Å
F ×4 at 0.5000 0.5000 0.0662; neighbours 2 Al at 1.82–1.88 Å
F ×16 at 0.1150 0.0528 0.3204; neighbours 1 Al at 1.78 Å, 3 Pb at 2.64–2.95 Å
F ×8 at 0.6167 0.1167 0.4910; neighbours 3 Pb at 2.32–2.49 Å
Volume 364.3 Å³ per formula unit, formation energy -3.052 eV/atom

### CsMg6Ga
Space group Pm (No. 6), 8 atoms in the conventional cell
Cell: a = 7.077 Å, b = 4.520 Å, c = 7.485 Å, β = 101.20 °
Cs ×1 at 0.8516 0.0000 0.0125; neighbours 2 Ga at 3.66 Å, 14 Mg at 3.67–4.33 Å, 2 Cs at 4.52 Å
Mg ×1 at 0.8211 0.0000 0.5179; neighbours 2 Ga at 2.75 Å, 6 Mg at 3.02–3.35 Å, 2 Cs at 3.67–3.83 Å
Mg ×1 at 0.4042 0.0000 0.3275; neighbours 2 Ga at 2.98 Å, 8 Mg at 3.02–3.36 Å, 2 Cs at 4.16–4.30 Å
Mg ×1 at 0.2596 0.0000 0.7223; neighbours 8 Mg at 3.06–3.31 Å, 2 Cs at 3.94–4.33 Å
Mg ×1 at 0.5181 0.5000 0.6346; neighbours 1 Ga at 2.74 Å, 8 Mg at 3.06–3.35 Å, 2 Cs at 4.01 Å
Mg ×1 at 0.0921 0.5000 0.4325; neighbours 1 Ga at 2.88 Å, 7 Mg at 3.10–3.36 Å, 2 Cs at 3.98 Å
Mg ×1 at 0.3750 0.5000 0.0230; neighbours 1 Ga at 2.82 Å, 5 Mg at 3.18–3.26 Å, 4 Cs at 4.07–4.33 Å
Ga ×1 at 0.6783 0.5000 0.3298; neighbours 7 Mg at 2.74–2.98 Å, 2 Cs at 3.66 Å
Volume 234.9 Å³ per formula unit, formation energy 0.113 eV/atom